# Fe3S polymorphs (computed, ±7 meV/atom)

1) Pnma, 47.8 Å³ per formula unit, energy above the lowest 0 meV/atom
   Fe: 3 S at 2.33–2.46 Å, 3 Fe at 2.52–2.67 Å
   Fe: 2 S at 2.22–2.23 Å, 6 Fe at 2.52–2.58 Å
   S: 8 Fe at 2.22–2.46 Å

2) P6_3/mmc, 48.8 Å³ per formula unit, energy above the lowest 211 meV/atom
   Fe: 8 Fe at 2.49–2.67 Å, 4 S at 2.58–2.62 Å
   S: 12 Fe at 2.58–2.62 Å

# Fe3S4 polymorphs (±1.1 kcal/mol)

1) Fd-3m, 121.1 Å³ per formula unit, relative energy 0.0 kcal/mol
   Fe: 6 S at 2.42 Å
   Fe: 4 S at 2.24 Å
   S: 4 Fe at 2.24–2.42 Å

2) C2/m, 101.6 Å³ per formula unit, relative energy 16.7 kcal/mol
   Fe: 6 S at 2.19–2.37 Å
   Fe: 6 S at 2.22–2.40 Å
   Fe: 6 S at 2.29–2.42 Å
   S: 3 Fe at 2.19–2.22 Å
   S: 3 Fe at 2.27–2.34 Å
   S: 6 Fe at 2.29–2.42 Å
   S: 6 Fe at 2.29–2.40 Å

3) P1, 127.6 Å³ per formula unit, relative energy 11.6 kcal/mol
   Fe: 6 S at 2.40–2.52 Å
   Fe: 4 S at 2.25 Å
   Fe: 5 S at 2.26–2.52 Å
   S: 3 Fe at 2.25 Å
   S: 4 Fe at 2.25–2.43 Å
   S: 5 Fe at 2.45–2.52 Å
   S: 3 Fe at 2.26–2.35 Å

4) R-3m, 120.8 Å³ per formula unit, relative energy 14.1 kcal/mol
   Fe: 6 S at 2.31–2.63 Å
   Fe: 6 S at 2.46 Å
   S: 6 Fe at 2.46–2.63 Å
   S: 3 Fe at 2.31 Å

# Fe3Se4 polymorphs (±7 meV/atom)

A) P-3m1, 134.0 Å³ per formula unit, energy above the lowest 72 meV/atom; a = 3.646 Å, c = 11.637 Å
   Fe (0.000, 0.000, 0.228): 6 Se at 2.45–2.69 Å
   Fe (0.000, 0.000, 0.500): 6 Se at 2.57 Å
   Se (0.333, 0.667, 0.373): 6 Fe at 2.57–2.69 Å
   Se (0.667, 0.333, 0.121): 3 Fe at 2.45 Å

B) Imm2, 145.1 Å³ per formula unit, energy above the lowest 138 meV/atom; a = 4.914 Å, b = 9.501 Å, c = 6.217 Å
   Fe (0.000, 0.756, 0.115): 5 Se at 2.41–2.56 Å
   Fe (0.000, 0.000, 0.853): 5 Se at 2.36–2.57 Å
   Se (0.500, 0.741, 0.227): 4 Fe at 2.41–2.56 Å
   Se (0.000, 0.000, 0.233): 3 Fe at 2.36–2.43 Å
   Se (0.500, 0.000, 0.734): 4 Fe at 2.54–2.57 Å

C) C2/m, 117.2 Å³ per formula unit, energy above the lowest 0 meV/atom; a = 12.419 Å, b = 3.456 Å, c = 6.112 Å, β = 116.7 °
   Fe (0.000, 0.000, 0.000): 6 Se at 2.41–2.46 Å
   Fe (0.740, 0.000, 0.692): 6 Se at 2.40–2.60 Å
   Se (0.636, 0.000, 0.978): 5 Fe at 2.46–2.60 Å
   Se (0.895, 0.000, 0.559): 4 Fe at 2.40 Å